# Polymorphs of KSrBiZrO6 (calculated, ±7 meV/atom)

A) F-43m, 139.9 Å³ per formula unit, energy above the lowest 24 meV/atom; a = 8.240 Å
   K (0.000, 0.000, 0.500): 12 O at 2.91 Å
   Sr (0.000, 0.000, 0.000): 12 O at 2.91 Å
   Zr (0.750, 0.250, 0.750): 6 O at 2.06 Å
   Bi (0.250, 0.250, 0.750): 6 O at 2.06 Å
   O (1.000, 0.750, 0.750): 1 Bi at 2.06 Å, 1 Zr at 2.06 Å, 2 Sr at 2.91 Å, 2 K at 2.91 Å
B) P4_2/nnm, 138.7 Å³ per formula unit, energy above the lowest 0 meV/atom; a = 8.246 Å, c = 8.161 Å; origin choice 2
   K (0.250, 0.250, 0.250): 12 O at 2.80–3.12 Å
   Sr (0.750, 0.250, 0.750): 12 O at 2.57–3.02 Å
   Sr (0.250, 0.750, 0.750): 12 O at 2.69–3.26 Å
   Zr (0.000, 0.500, 0.500): 6 O at 2.07 Å
   Bi (0.500, 0.000, 0.000): 6 O at 2.06 Å
   O (0.250, 0.509, 0.528): 1 Bi at 2.07 Å, 1 Zr at 2.08 Å, 2 Sr at 2.69–3.02 Å, 2 K at 2.80–3.12 Å
   O (0.971, 0.471, 0.751): 1 Bi at 2.06 Å, 1 Zr at 2.07 Å, 2 Sr at 2.57–3.26 Å, 2 K at 2.94 Å